Crystal structures (computed, ±0.05 eV/atom)

Na5V36O88
Space group Pm (No. 6), 129 atoms in the conventional cell
Cell: a = 20.103 Å, b = 3.611 Å, c = 21.560 Å, β = 104.48 °
Na: neighbours 7 O at 2.19–2.90 Å
V: neighbours 6 O at 1.57–2.67 Å
O: neighbours 1 to 4 V at 1.57–2.67 Å, 0 to 4 Na at 2.19–2.90 Å
Volume 1515.5 Å³ per formula unit, formation energy -2.388 eV/atom

---

KCr3O8
Space group C2/m (No. 12), 24 atoms in the conventional cell
Cell: a = 8.481 Å, b = 5.459 Å, c = 7.543 Å, β = 95.57 °
K ×2 at 0.0000 0.0000 0.5000
Cr ×2 at 0.5000 0.5000 0.0000
Cr ×4 at 0.6222 0.0000 0.7945
O ×4 at 0.7706 0.0000 0.9516
O ×4 at 0.3171 0.0000 0.4005
O ×8 at 0.4877 0.2525 0.1852
Volume 173.8 Å³ per formula unit, formation energy -1.920 eV/atom

---

LiAgIn2
Space group Cmmm (No. 65), 8 atoms in the conventional cell
Cell: a = 5.982 Å, b = 8.469 Å, c = 3.062 Å
Li ×2 at 0.5000 0.0000 0.0000
In ×4 at 0.2500 0.7500 0.5000
Ag ×2 at 0.0000 0.0000 0.0000
Volume 77.6 Å³ per formula unit, formation energy -0.161 eV/atom

---

TlCrSe2
Space group R-3m (No. 166), 12 atoms in the conventional cell
Cell: a = 3.476 Å, c = 27.202 Å
Tl ×3 at 0.0000 0.0000 0.0000
Cr ×3 at 0.3333 0.6667 0.1667
Se ×6 at 0.6667 0.3333 0.2204
Volume 94.9 Å³ per formula unit, formation energy -0.482 eV/atom